# J2ZnTl, J = La, Eu, Gd, Er and Tm, space group Fm-3m (No. 225) (calculated, from a machine-learned potential, ±0.05 eV per atom)

| compound | a (Å) | volume per formula unit (Å³) | J–Tl distance (Å) | formation energy from the elements (eV per formula unit) |
| --- | --- | --- | --- | --- |
| La2ZnTl | 7.712 | 114.7 | 3.34 | -1.74 |
| Eu2ZnTl | 7.776 | 117.6 | 3.37 | -1.60 |
| Gd2ZnTl | 7.397 | 101.2 | 3.20 | -1.73 |
| Er2ZnTl | 7.265 | 95.8 | 3.15 | -1.66 |
| Tm2ZnTl | 7.248 | 95.2 | 3.14 | -1.62 |

---

# Crystal structures (±0.05 eV/atom)

TlZrF5
Space group P2_1/c (No. 14), 28 atoms in the conventional cell
Cell: a = 7.392 Å, b = 7.904 Å, c = 7.900 Å, β = 116.24 °
Zr ×4 at 0.0087 0.8373 0.8392; neighbours 8 F at 2.01–2.19 Å
Tl ×4 at 0.4304 0.4707 0.2015; neighbours 5 F at 2.67–2.97 Å
F ×4 at 0.9941 0.0649 0.7077; neighbours 2 Zr at 2.06–2.18 Å
F ×4 at 0.3003 0.7928 0.9087; neighbours 1 Zr at 2.01 Å, 1 Tl at 2.91 Å
F ×4 at 0.2825 0.2103 0.3357; neighbours 1 Zr at 2.01 Å, 3 Tl at 2.75–2.97 Å
F ×4 at 0.0132 0.7100 0.0678; neighbours 2 Zr at 2.05–2.19 Å
F ×4 at 0.1766 0.4942 0.5699; neighbours 2 Zr at 2.15–2.19 Å, 1 Tl at 2.67 Å
Volume 103.5 Å³ per formula unit, formation energy -3.392 eV/atom

Na4Ti2Ta2Si5SO24
Space group P1 (No. 1), 114 atoms in the conventional cell
Cell: a = 8.767 Å, b = 8.772 Å, c = 21.921 Å, α = 89.76 °, β = 89.63 °, γ = 60.16 °
Na: neighbours 6 to 8 O at 2.28–3.03 Å
Ta: neighbours 6 O at 1.86–2.16 Å
Ti: neighbours 6 O at 1.79–2.31 Å
Si: neighbours 4 O at 1.58–1.65 Å
S: neighbours 4 O at 1.45–1.49 Å
O: neighbours 0 to 1 Si at 1.58–1.65 Å, 0 to 1 Ti at 1.79–2.31 Å, 0 to 3 Na at 2.28–3.03 Å, 0 to 1 Ta at 1.86–2.16 Å, 0 to 1 S at 1.45–1.49 Å
Volume 487.4 Å³ per formula unit, formation energy -2.852 eV/atom

TaZnAl
Space group Amm2 (No. 38), 24 atoms in the conventional cell
Cell: a = 8.286 Å, b = 5.039 Å, c = 8.617 Å
Ta ×4 at 0.1847 0.0000 0.6653; neighbours 7 Al at 2.91–2.97 Å, 5 Zn at 2.95–2.97 Å, 4 Ta at 3.02–3.09 Å
Ta ×4 at 0.3090 0.0000 0.3362; neighbours 5 Al at 2.91–2.93 Å, 7 Zn at 2.95–2.98 Å, 4 Ta at 3.02–3.16 Å
Al ×4 at 0.2572 0.0000 0.0026; neighbours 4 Zn at 2.51–2.56 Å, 2 Al at 2.62 Å, 6 Ta at 2.91–2.97 Å
Al ×4 at 0.0000 0.2432 0.4105; neighbours 2 Zn at 2.43–2.56 Å, 4 Al at 2.45–2.62 Å, 6 Ta at 2.91–2.94 Å
Zn ×2 at 0.0000 0.0000 0.1665; neighbours 6 Al at 2.43–2.56 Å, 6 Ta at 2.95 Å
Zn ×4 at 0.5000 0.7597 0.5879; neighbours 4 Zn at 2.40–2.62 Å, 2 Al at 2.51 Å, 6 Ta at 2.95–2.97 Å
Zn ×2 at 0.5000 0.0000 0.8285; neighbours 4 Zn at 2.40–2.59 Å, 2 Al at 2.51 Å, 6 Ta at 2.97 Å
Volume 45.0 Å³ per formula unit, formation energy -0.276 eV/atom

LiMnO2
Space group P-1 (No. 2), 48 atoms in the conventional cell
Cell: a = 5.768 Å, b = 5.915 Å, c = 14.264 Å, α = 87.71 °, β = 89.75 °, γ = 60.98 °
Li ×2 at 0.1464 0.6549 0.6590; neighbours 6 O at 1.97–2.48 Å
Li ×2 at 0.6591 0.1675 0.6668; neighbours 6 O at 2.03–2.14 Å
Li ×2 at 0.6726 0.1656 0.1659; neighbours 6 O at 2.03–2.16 Å
Li ×2 at 0.6344 0.6792 0.6744; neighbours 6 O at 1.97–2.48 Å
Li ×1 at 0.0000 0.0000 0.0000; neighbours 6 O at 1.95–2.32 Å
Li ×1 at 0.0000 0.5000 0.5000; neighbours 6 O at 2.04–2.15 Å
Li ×1 at 0.0000 0.5000 0.0000; neighbours 6 O at 2.03–2.13 Å
Li ×1 at 0.5000 0.0000 0.0000; neighbours 6 O at 2.13–2.32 Å
Mn ×1 at 0.5000 0.5000 0.5000; neighbours 6 O at 2.11–2.16 Å
Mn ×1 at 0.5000 0.5000 0.0000; neighbours 6 O at 1.94–2.18 Å
Mn ×2 at 0.8316 0.8331 0.8334; neighbours 6 O at 2.10–2.17 Å
Mn ×2 at 0.1599 0.1671 0.6667; neighbours 6 O at 1.94–2.18 Å
Mn ×2 at 0.1708 0.6663 0.1664; neighbours 6 O at 1.92–1.95 Å
Mn ×2 at 0.6705 0.6669 0.1671; neighbours 6 O at 1.92–2.17 Å
Mn ×1 at 0.5000 0.0000 0.5000; neighbours 6 O at 1.91–2.17 Å
Mn ×1 at 0.0000 0.0000 0.5000; neighbours 6 O at 1.92 Å
O ×2 at 0.8474 0.8124 0.0928; neighbours 2 Mn at 1.92 Å, 4 Li at 2.13–2.18 Å
O ×2 at 0.1390 0.7072 0.4212; neighbours 3 Mn at 1.92–2.13 Å, 3 Li at 2.06–2.48 Å
O ×2 at 0.1958 0.6298 0.9142; neighbours 3 Mn at 1.95–2.16 Å, 3 Li at 2.03–2.32 Å
O ×2 at 0.3285 0.3687 0.0869; neighbours 3 Mn at 1.94–2.13 Å, 3 Li at 2.06–2.32 Å
O ×2 at 0.5084 0.4788 0.7598; neighbours 2 Mn at 1.92 Å, 4 Li at 2.03–2.30 Å
O ×2 at 0.8203 0.8551 0.5736; neighbours 2 Mn at 1.91 Å, 4 Li at 2.04–2.29 Å
O ×2 at 0.6945 0.1732 0.4177; neighbours 4 Mn at 1.92–2.18 Å, 2 Li at 1.97–2.10 Å
O ×2 at 0.3073 0.8397 0.0848; neighbours 4 Mn at 1.93–2.18 Å, 2 Li at 1.95–2.13 Å
O ×2 at 0.9840 0.0421 0.7550; neighbours 3 Mn at 1.92–2.12 Å, 3 Li at 2.06–2.48 Å
O ×2 at 0.6675 0.6982 0.4182; neighbours 3 Mn at 1.94–2.16 Å, 3 Li at 2.04–2.17 Å
O ×2 at 0.9633 0.5073 0.7512; neighbours 4 Mn at 1.92–2.18 Å, 2 Li at 1.97–2.10 Å
O ×2 at 0.4650 0.0319 0.7514; neighbours 3 Mn at 1.94–2.17 Å, 3 Li at 2.03–2.17 Å
Volume 35.4 Å³ per formula unit, formation energy -2.151 eV/atom

Cu2CrO6
Space group Pc (No. 7), 36 atoms in the conventional cell
Cell: a = 5.721 Å, b = 5.014 Å, c = 14.777 Å, β = 106.22 °
Cr ×2 at 0.1396 0.6992 0.3747; neighbours 4 O at 1.59–1.77 Å
Cr ×2 at 0.8598 0.2023 0.1254; neighbours 4 O at 1.59–1.77 Å
Cu ×2 at 0.9992 0.7523 0.9998; neighbours 6 O at 1.85–2.41 Å
Cu ×2 at 0.4995 0.7531 0.0001; neighbours 6 O at 1.94–2.29 Å
Cu ×2 at 0.3595 0.5487 0.1758; neighbours 6 O at 1.81–2.42 Å
Cu ×2 at 0.6387 0.0388 0.3224; neighbours 6 O at 1.81–2.42 Å
O ×2 at 0.0902 0.3604 0.0982; neighbours 1 Cr at 1.68 Å, 2 Cu at 1.90–2.41 Å
O ×2 at 0.9105 0.8585 0.4022; neighbours 1 Cr at 1.68 Å, 2 Cu at 1.90–2.39 Å
O ×2 at 0.0919 0.6824 0.2636; neighbours 1 Cr at 1.59 Å, 1 Cu at 2.36 Å
O ×2 at 0.9070 0.1836 0.2363; neighbours 1 Cr at 1.59 Å, 1 Cu at 2.37 Å
O ×2 at 0.1824 0.3753 0.4238; neighbours 1 Cr at 1.77 Å, 2 Cu at 1.85–1.96 Å
O ×2 at 0.8172 0.8783 0.0763; neighbours 1 Cr at 1.77 Å, 2 Cu at 1.85–1.95 Å
O ×2 at 0.3906 0.8613 0.4169; neighbours 1 Cr at 1.62 Å, 2 Cu at 2.28–2.42 Å
O ×2 at 0.6090 0.3647 0.0830; neighbours 1 Cr at 1.62 Å, 2 Cu at 2.29–2.42 Å
O ×2 at 0.3008 0.8168 0.0856; neighbours 3 Cu at 1.86–1.95 Å
O ×2 at 0.6965 0.3086 0.4142; neighbours 3 Cu at 1.86–1.94 Å
O ×2 at 0.3972 0.2597 0.2596; neighbours 2 Cu at 1.81–1.88 Å
O ×2 at 0.6102 0.7507 0.2422; neighbours 2 Cu at 1.81–1.85 Å
Volume 101.8 Å³ per formula unit, formation energy -0.885 eV/atom

MgTiO3
Space group R-3 (No. 148), 30 atoms in the conventional cell
Cell: a = 5.036 Å, c = 13.831 Å
Mg ×6 at 0.3333 0.6667 0.0219; neighbours 6 O at 2.04–2.15 Å
Ti ×6 at 0.0000 0.0000 0.1446; neighbours 6 O at 1.86–2.09 Å
O ×18 at 0.9612 0.6487 0.0867; neighbours 2 Ti at 1.86–2.09 Å, 2 Mg at 2.04–2.15 Å
Volume 50.6 Å³ per formula unit, formation energy -3.269 eV/atom
Same arrangement of atoms: ZnTiO3, CoAlO3, LiVO3, MgSnO3

Er2AlSi
Space group Pmc2_1 (No. 26), 8 atoms in the conventional cell
Cell: a = 3.941 Å, b = 5.726 Å, c = 7.871 Å
Er ×2 at 0.0000 0.1263 0.6794; neighbours 4 Si at 2.97 Å, 3 Al at 3.05–3.17 Å, 10 Er at 3.59–4.19 Å
Er ×2 at 0.5000 0.3607 0.3216; neighbours 3 Si at 2.98–3.16 Å, 4 Al at 2.99 Å, 10 Er at 3.59–4.25 Å
Al ×2 at 0.0000 0.6209 0.5370; neighbours 2 Si at 2.53 Å, 7 Er at 2.99–3.17 Å
Si ×2 at 0.5000 0.8769 0.4619; neighbours 2 Al at 2.53 Å, 7 Er at 2.97–3.16 Å
Volume 88.8 Å³ per formula unit, formation energy -0.709 eV/atom

Hg3Nb2SO4F10
Space group Fdd2 (No. 43), 160 atoms in the conventional cell
Cell: a = 15.565 Å, b = 18.044 Å, c = 9.032 Å
Nb ×16 at 0.1927 0.4430 0.7572; neighbours 5 F at 1.86–1.90 Å, 1 O at 2.07 Å
Hg ×8 at 0.2500 0.2500 0.9999; neighbours 2 Hg at 2.56 Å
Hg ×16 at 0.8639 0.3507 0.5335; neighbours 1 O at 2.25 Å, 1 Hg at 2.56 Å
S ×8 at 0.0000 0.5000 0.6476; neighbours 4 O at 1.45–1.49 Å
O ×16 at 0.0620 0.4623 0.7475; neighbours 1 S at 1.49 Å, 1 Nb at 2.07 Å
O ×16 at 0.9568 0.4459 0.5544; neighbours 1 S at 1.45 Å, 1 Hg at 2.25 Å
F ×16 at 0.3115 0.4323 0.7672; neighbours 1 Nb at 1.86 Å
F ×16 at 0.1797 0.4453 0.9628; neighbours 1 Nb at 1.87 Å
F ×16 at 0.6886 0.4393 0.0482; neighbours 1 Nb at 1.89 Å
F ×16 at 0.1747 0.3404 0.7603; neighbours 1 Nb at 1.87 Å
F ×16 at 0.7070 0.0472 0.7461; neighbours 1 Nb at 1.90 Å
Volume 317.1 Å³ per formula unit, formation energy -2.295 eV/atom

---

# Crystal structures (±0.05 eV per atom)

Tl2Cu2Zr3S8
Space group C2/m (No. 12), 30 atoms in the conventional cell
Cell: a = 13.951 Å, b = 3.687 Å, c = 13.781 Å, β = 113.75 °
Zr ×2 at 0.5000 0.5000 0.5000
Zr ×4 at 0.1535 0.0000 0.8820
Tl ×4 at 0.1755 0.0000 0.3031
Cu ×4 at 0.0390 0.5000 0.6961
S ×4 at 0.6406 0.5000 0.6912
S ×4 at 0.2054 0.0000 0.0820
S ×4 at 0.0187 0.5000 0.8535
S ×4 at 0.8923 0.5000 0.5398
Volume 324.4 Å³ per formula unit, formation energy -19.01 eV per formula unit

---

Li5Fe2C2P2O14
Space group P-1 (No. 2), 50 atoms in the conventional cell
Cell: a = 6.345 Å, b = 9.224 Å, c = 9.867 Å, α = 64.44 °, β = 88.42 °, γ = 86.69 °
Li ×2 at 0.7198 0.1031 0.5510
Li ×2 at 0.7283 0.0930 0.0578
Li ×2 at 0.9381 0.2631 0.7260
Li ×2 at 0.5020 0.2623 0.2208
Li ×2 at 0.9664 0.2639 0.2324
Fe ×2 at 0.2475 0.3324 0.9264
Fe ×2 at 0.2491 0.3327 0.4445
P ×2 at 0.7446 0.4143 0.9331
P ×2 at 0.7524 0.4128 0.4224
C ×2 at 0.2360 0.0399 0.6422
C ×2 at 0.2382 0.0533 0.1402
O ×2 at 0.2601 0.0792 0.0007
O ×2 at 0.2687 0.0661 0.5050
O ×2 at 0.7616 0.0836 0.7528
O ×2 at 0.1938 0.1603 0.6718
O ×2 at 0.7493 0.1044 0.2506
O ×2 at 0.2199 0.1843 0.1602
O ×2 at 0.9284 0.3062 0.9152
O ×2 at 0.5533 0.3062 0.9814
O ×2 at 0.9418 0.3110 0.4028
O ×2 at 0.5657 0.3066 0.4420
O ×2 at 0.2741 0.4245 0.7154
O ×2 at 0.7851 0.4409 0.5616
O ×2 at 0.2965 0.4330 0.2062
O ×2 at 0.7935 0.4526 0.0675
Volume 260.1 Å³ per formula unit, formation energy -54.87 eV per formula unit

---

KZnH5S2O10
Space group P1 (No. 1), 19 atoms in the conventional cell
Cell: a = 4.533 Å, b = 5.760 Å, c = 8.124 Å, α = 102.86 °, β = 99.30 °, γ = 95.95 °
K ×1 at 0.0227 0.0066 0.4942
Zn ×1 at 0.0059 0.0085 0.0061
H ×1 at 0.9178 0.3392 0.8326
H ×1 at 0.0661 0.6599 0.1697
H ×1 at 0.6110 0.2673 0.8851
H ×1 at 0.3898 0.7292 0.1344
H ×1 at 0.4963 0.5392 0.5165
S ×1 at 0.3867 0.6840 0.7619
S ×1 at 0.6084 0.3169 0.2433
O ×1 at 0.4938 0.7065 0.5937
O ×1 at 0.4937 0.2982 0.4007
O ×1 at 0.2110 0.8818 0.7949
O ×1 at 0.7912 0.1205 0.2055
O ×1 at 0.7878 0.2055 0.8503
O ×1 at 0.2026 0.7895 0.1500
O ×1 at 0.2121 0.4482 0.7286
O ×1 at 0.7858 0.5536 0.2705
O ×1 at 0.6516 0.7140 0.8973
O ×1 at 0.3568 0.2866 0.0955
Volume 201.9 Å³ per formula unit, formation energy -29.65 eV per formula unit

---

Hg6BiSb4Br7
Space group Pa-3 (No. 205), 72 atoms in the conventional cell
Cell: a = 12.949 Å
Hg ×24 at 0.1834 0.3022 0.4487
Bi ×4 at 0.0000 0.5000 0.0000
Sb ×8 at 0.2651 0.2349 0.7651
Sb ×8 at 0.8598 0.6402 0.3598
Br ×24 at 0.7095 0.4539 0.5538
Br ×4 at 0.0000 0.0000 0.0000
Volume 542.9 Å³ per formula unit, formation energy -7.32 eV per formula unit
Same arrangement of atoms: Hg6BiAs4Cl7

---

Ba2FeTaO6
Space group Fm-3m (No. 225), 40 atoms in the conventional cell
Cell: a = 8.069 Å
Ba ×8 at 0.7500 0.7500 0.7500
Ta ×4 at 0.0000 0.0000 0.0000
Fe ×4 at 0.5000 0.0000 0.0000
O ×24 at 0.7531 0.0000 0.0000
Volume 131.4 Å³ per formula unit, formation energy -29.94 eV per formula unit
Same arrangement of atoms: Ba2MgOsO6, Sr2DyBiO6, Rb2NaPbF6, Rb2HgSbCl6

---

Ta3Ni2Si
Space group Fd-3m (No. 227), 96 atoms in the conventional cell, origin choice 2
Cell: a = 11.121 Å
Ta ×48 at 0.8750 0.5764 0.8750
Si ×16 at 0.5000 0.5000 0.0000
Ni ×32 at 0.7074 0.7074 0.2074
Volume 86.0 Å³ per formula unit, formation energy -2.49 eV per formula unit
Same arrangement of atoms: Hf3Au2Al, Nb3Co2Si, Ni2Zn3Ge, Nb3Ni2Si

---

MgZn2MnWO6
Space group P1 (No. 1), 11 atoms in the conventional cell
Cell: a = 5.207 Å, b = 5.216 Å, c = 5.842 Å, α = 64.03 °, β = 64.97 °, γ = 60.20 °
Mg ×1 at 0.6503 0.6539 0.0535
Mn ×1 at 0.4656 0.4665 0.6159
Zn ×1 at 0.8157 0.8277 0.5457
Zn ×1 at 0.2345 0.2311 0.3190
W ×1 at 0.0041 0.0107 0.0006
O ×1 at 0.8922 0.6187 0.2738
O ×1 at 0.0508 0.4051 0.7990
O ×1 at 0.7619 0.0407 0.8001
O ×1 at 0.4172 0.7641 0.7855
O ×1 at 0.6136 0.2423 0.2791
O ×1 at 0.2347 0.8841 0.2773
Volume 119.4 Å³ per formula unit, formation energy -21.72 eV per formula unit

---

Pb4Hf3TeO13
Space group Cm (No. 8), 42 atoms in the conventional cell
Cell: a = 13.079 Å, b = 7.565 Å, c = 7.540 Å, β = 125.07 °
Hf ×4 at 0.7510 0.2512 0.5027
Hf ×2 at 0.9989 0.5000 0.9983
Te ×2 at 0.9988 0.5000 0.4975
Pb ×4 at 0.2450 0.2510 0.0189
Pb ×2 at 0.5144 0.5000 0.4989
Pb ×2 at 0.4774 0.5000 0.9579
O ×2 at 0.3289 0.5000 0.5841
O ×2 at 0.9350 0.5000 0.1970
O ×4 at 0.1365 0.6952 0.1733
O ×4 at 0.1140 0.3145 0.5575
O ×2 at 0.6775 0.5000 0.4582
O ×2 at 0.0643 0.5000 0.7977
O ×4 at 0.8778 0.3003 0.8256
O ×4 at 0.8779 0.6782 0.4293
O ×2 at 0.6254 0.5000 0.8709
Volume 305.3 Å³ per formula unit, formation energy -49.44 eV per formula unit